Crystal structures (computed, from a machine-learned potential, ±5 kJ/mol per atom)

### HoTa3
Space group Fm-3m (No. 225), 16 atoms in the conventional cell
Cell: a = 6.817 Å
Ho ×4 at 0.5000 0.0000 0.5000; neighbours 14 Ta at 2.95–3.41 Å
Ta ×8 at 0.2500 0.7500 0.7500; neighbours 10 Ta at 2.95–3.41 Å, 4 Ho at 2.95 Å
Ta ×4 at 0.0000 0.5000 0.0000; neighbours 8 Ta at 2.95 Å, 6 Ho at 3.41 Å
Volume 79.2 Å³ per formula unit, formation energy 134 kJ/mol
Same arrangement of atoms: V3Ru, RePb3, RbBa3, K3Tb

### HfMoSb4
Space group Cm (No. 8), 12 atoms in the conventional cell
Cell: a = 10.252 Å, b = 3.614 Å, c = 8.374 Å, β = 119.77 °
Hf ×2 at 0.1517 0.0000 0.1909; neighbours 8 Sb at 2.92–2.97 Å, 1 Mo at 3.18 Å, 2 Hf at 3.61 Å
Sb ×2 at 0.3605 0.5000 0.4776; neighbours 3 Sb at 2.78–3.04 Å, 1 Mo at 2.84 Å, 2 Hf at 2.92 Å
Sb ×2 at 0.6542 0.5000 0.5446; neighbours 2 Mo at 2.77 Å, 3 Sb at 2.78–3.04 Å, 1 Hf at 2.95 Å
Sb ×2 at 0.3966 0.0000 0.0983; neighbours 2 Mo at 2.87 Å, 3 Hf at 2.95–2.97 Å, 3 Sb at 3.28 Å
Sb ×2 at 0.5904 0.0000 0.8808; neighbours 3 Mo at 2.89–2.98 Å, 2 Hf at 2.96 Å, 3 Sb at 3.28 Å
Mo ×2 at 0.8466 0.0000 0.8077; neighbours 8 Sb at 2.77–2.98 Å, 1 Hf at 3.18 Å, 2 Mo at 3.61 Å
Volume 134.7 Å³ per formula unit, formation energy −192 kJ/mol

### Li9Co5Mn2O16
Space group P1 (No. 1), 32 atoms in the conventional cell
Cell: a = 5.608 Å, b = 5.609 Å, c = 9.522 Å, α = 89.97 °, β = 81.43 °, γ = 60.14 °
Li ×1 at 0.2345 0.8903 0.2664; neighbours 6 O at 1.96–2.24 Å
Li ×1 at 0.2433 0.1386 0.7341; neighbours 6 O at 1.94–2.25 Å
Li ×1 at 0.2368 0.3705 0.2682; neighbours 6 O at 1.98–2.25 Å
Li ×1 at 0.7448 0.8765 0.2632; neighbours 6 O at 1.93–2.19 Å
Li ×1 at 0.7593 0.1314 0.7314; neighbours 6 O at 1.97–2.24 Å
Li ×1 at 0.7571 0.3675 0.2662; neighbours 6 O at 1.96–2.24 Å
Li ×1 at 0.2554 0.6185 0.7368; neighbours 6 O at 1.91–2.19 Å
Li ×1 at 0.7695 0.6075 0.7342; neighbours 6 O at 1.95–2.25 Å
Li ×1 at 1.0000 0.2500 0.5000; neighbours 6 O at 2.00 Å
Mn ×1 at 0.0001 0.9993 0.9997; neighbours 6 O at 1.90 Å
Mn ×1 at 0.4996 0.7502 0.5004; neighbours 6 O at 1.90–1.92 Å
Co ×1 at 0.9998 0.5000 0.0001; neighbours 6 O at 1.90–1.92 Å
Co ×1 at 0.0000 0.7502 0.5000; neighbours 6 O at 1.91–1.93 Å
Co ×1 at 0.4999 0.9999 0.0002; neighbours 6 O at 1.90–1.92 Å
Co ×1 at 0.5002 0.2500 0.4998; neighbours 6 O at 1.91–1.93 Å
Co ×1 at 0.5000 0.5000 0.9997; neighbours 6 O at 1.90–1.92 Å
O ×1 at 0.1302 0.6863 0.1079; neighbours 1 Mn at 1.90 Å, 2 Co at 1.91 Å, 3 Li at 2.18–2.25 Å
O ×1 at 0.1399 0.9212 0.6147; neighbours 1 Mn at 1.90 Å, 1 Co at 1.93 Å, 4 Li at 1.94–2.01 Å
O ×1 at 0.1286 0.1840 0.1094; neighbours 1 Mn at 1.91 Å, 2 Co at 1.92 Å, 3 Li at 2.14–2.16 Å
O ×1 at 0.6308 0.6838 0.1064; neighbours 3 Co at 1.90 Å, 3 Li at 2.19–2.24 Å
O ×1 at 0.6293 0.9347 0.6105; neighbours 1 Mn at 1.92 Å, 2 Co at 1.93 Å, 3 Li at 2.03–2.05 Å
O ×1 at 0.6325 0.1844 0.1081; neighbours 1 Mn at 1.90 Å, 2 Co at 1.91 Å, 3 Li at 2.18–2.24 Å
O ×1 at 0.1359 0.4435 0.6141; neighbours 2 Co at 1.91 Å, 4 Li at 1.91–2.00 Å
O ×1 at 0.6144 0.4471 0.6142; neighbours 1 Mn at 1.90 Å, 4 Li at 1.93–2.00 Å, 1 Co at 1.93 Å
O ×1 at 0.3856 0.0531 0.3859; neighbours 1 Mn at 1.90 Å, 4 Li at 1.93–2.00 Å, 1 Co at 1.93 Å
O ×1 at 0.3692 0.3145 0.8932; neighbours 3 Co at 1.90 Å, 3 Li at 2.17–2.23 Å
O ×1 at 0.3707 0.5655 0.3895; neighbours 1 Mn at 1.92 Å, 2 Co at 1.93 Å, 3 Li at 2.04 Å
O ×1 at 0.8640 0.0565 0.3854; neighbours 2 Co at 1.91 Å, 4 Li at 1.93–2.01 Å
O ×1 at 0.8713 0.3127 0.8905; neighbours 1 Mn at 1.91 Å, 2 Co at 1.92 Å, 3 Li at 2.14–2.16 Å
O ×1 at 0.8602 0.5787 0.3858; neighbours 1 Mn at 1.90 Å, 4 Li at 1.93–2.00 Å, 1 Co at 1.93 Å
O ×1 at 0.3673 0.8169 0.8921; neighbours 1 Mn at 1.90 Å, 2 Co at 1.91 Å, 3 Li at 2.19–2.25 Å
O ×1 at 0.8697 0.8165 0.8920; neighbours 1 Mn at 1.90 Å, 2 Co at 1.91 Å, 3 Li at 2.18–2.24 Å
Volume 255.9 Å³ per formula unit, formation energy −5851 kJ/mol

### CoIr
Space group R-3m (No. 166), 6 atoms in the conventional cell
Cell: a = 2.643 Å, c = 12.576 Å
Co ×3 at 0.0000 0.0000 0.0000; neighbours 6 Ir at 2.59 Å, 6 Co at 2.64 Å
Ir ×3 at 0.6667 0.3333 0.8333; neighbours 6 Co at 2.59 Å, 6 Ir at 2.64 Å
Volume 25.4 Å³ per formula unit, formation energy 0 kJ/mol
Same arrangement of atoms: InPb, RePt, LiAu, MgCd

### Ca5Ga2As6
Space group Pbam (No. 55), 26 atoms in the conventional cell
Cell: a = 11.329 Å, b = 13.113 Å, c = 4.129 Å
Ca ×4 at 0.0889 0.7516 0.0000; neighbours 6 As at 2.97–3.00 Å, 4 Ga at 3.44–3.64 Å, 6 Ca at 3.45–4.30 Å
Ca ×4 at 0.3244 0.5136 0.0000; neighbours 7 As at 3.02–3.21 Å, 2 Ga at 3.33 Å, 7 Ca at 3.57–4.30 Å
Ca ×2 at 0.5000 0.0000 0.0000; neighbours 6 As at 2.99 Å, 6 Ca at 3.45–4.13 Å
Ga ×4 at 0.8278 0.7872 0.5000; neighbours 4 As at 2.47–2.68 Å, 6 Ca at 3.33–3.64 Å
As ×4 at 0.8388 0.6803 0.0000; neighbours 2 Ga at 2.50 Å, 4 Ca at 2.97–3.14 Å
As ×4 at 0.4796 0.4065 0.5000; neighbours 1 As at 2.50 Å, 1 Ga at 2.68 Å, 6 Ca at 3.00–3.21 Å
As ×4 at 0.8443 0.4027 0.5000; neighbours 1 Ga at 2.47 Å, 6 Ca at 2.99–3.02 Å
Volume 306.7 Å³ per formula unit, formation energy −1351 kJ/mol

### Mn3CrO8
Space group P6_3mc (No. 186), 24 atoms in the conventional cell
Cell: a = 5.643 Å, c = 8.678 Å
Mn ×6 at 0.8320 0.6641 0.7114; neighbours 6 O at 1.89–1.91 Å, 2 Mn at 2.80 Å
Cr ×2 at 0.6667 0.3333 0.9909; neighbours 6 O at 1.87–1.95 Å
O ×6 at 0.8320 0.6640 0.0997; neighbours 1 Cr at 1.87 Å, 2 Mn at 1.91 Å
O ×6 at 0.5201 0.4799 0.8387; neighbours 2 Mn at 1.89 Å, 1 Cr at 1.95 Å
O ×2 at 0.6667 0.3333 0.5989; neighbours 3 Mn at 1.89 Å
O ×2 at 0.0000 0.0000 0.8190; neighbours 3 Mn at 1.89 Å
Volume 119.6 Å³ per formula unit, formation energy −2111 kJ/mol
Same arrangement of atoms: Mn3TiO8, Mn3VO8, Mn3FeO8, CoMn3O8